Polymorphs of CrP3O9 (computed, ±8 kJ/mol)

a) Cc, 173.3 Å³ per formula unit, energy above the lowest 29.7 kJ/mol; a = 11.239 Å, b = 6.489 Å, c = 9.504 Å, β = 90.3 °
   Cr: 6 O at 1.96 Å
   P: 4 O at 1.48–1.59 Å
   O: 1 to 2 P at 1.48–1.59 Å, 0 to 1 Cr at 1.96 Å

b) P2_12_12_1, 145.9 Å³ per formula unit, energy above the lowest 13.3 kJ/mol; a = 8.252 Å, b = 8.404 Å, c = 8.414 Å
   Cr: 6 O at 1.95–2.00 Å
   P: 4 O at 1.48–1.59 Å
   O: 1 to 2 P at 1.48–1.59 Å, 0 to 1 Cr at 1.95–2.00 Å

c) Cc, 152.3 Å³ per formula unit, energy above the lowest 0.0 kJ/mol; a = 13.004 Å, b = 18.903 Å, c = 9.315 Å, β = 127.0 °
   Cr: 6 O at 1.93–1.98 Å
   P: 4 O at 1.48–1.59 Å
   O: 1 to 2 P at 1.48–1.59 Å, 0 to 1 Cr at 1.93–1.98 Å

d) Cc, 155.1 Å³ per formula unit, energy above the lowest 11.0 kJ/mol; a = 12.989 Å, b = 6.390 Å, c = 9.313 Å, β = 126.6 °
   Cr: 6 O at 1.95–1.97 Å
   P: 4 O at 1.48–1.58 Å
   O: 1 to 2 P at 1.48–1.58 Å, 0 to 1 Cr at 1.95–1.97 Å


Average voltages against Li, lowest structures at 0 K (±0.15 V)

| composition without Li | step | Li per unit of it | voltage against Li metal (V) |
| --- | --- | --- | --- |
| CrPO5 | CrPO5 to LiCrPO5 | 0 to 1 | 4.31 |
| CrP2O7 | LiCrP2O7 to Li2CrP2O7 | 1 to 2 | 2.27 |
| CrP3O9 | CrP3O9 to LiCrP3O9 | 0 to 1 | 2.54 |
| CrP4O12 | LiCrP4O12 to Li2CrP4O12 | 1 to 2 | 2.41 |


Crystal structure (±3 kJ/mol per atom)

Cr4P2O9
Space group P2_1/c (No. 14), 60 atoms in the conventional cell
Cell: a = 6.401 Å, b = 11.798 Å, c = 9.431 Å, β = 105.81 °
Cr ×4 at 0.4228 0.3900 0.1038; neighbours 5 O at 1.98–2.44 Å
Cr ×4 at 0.2802 0.6145 0.2519; neighbours 6 O at 2.02–2.41 Å
Cr ×4 at 0.3146 0.4000 0.4572; neighbours 6 O at 2.03–2.48 Å
Cr ×4 at 0.0427 0.8654 0.3136; neighbours 5 O at 2.03–2.33 Å
P ×4 at 0.2106 0.8232 0.0819; neighbours 4 O at 1.52–1.59 Å
P ×4 at 0.2579 0.1224 0.3076; neighbours 4 O at 1.51–1.56 Å
O ×4 at 0.3835 0.1060 0.1902; neighbours 1 P at 1.55 Å, 2 Cr at 2.07–2.12 Å
O ×4 at 0.3281 0.7987 0.2506; neighbours 1 P at 1.59 Å, 3 Cr at 2.10–2.21 Å
O ×4 at 0.3746 0.2120 0.4200; neighbours 1 P at 1.54 Å, 2 Cr at 2.06–2.29 Å
O ×4 at 0.2528 0.4438 0.2381; neighbours 4 Cr at 1.98–2.06 Å
O ×4 at 0.3523 0.6063 0.5095; neighbours 1 P at 1.52 Å, 3 Cr at 2.07–2.48 Å
O ×4 at 0.1464 0.7067 0.0160; neighbours 1 P at 1.52 Å, 2 Cr at 2.03–2.41 Å
O ×4 at 0.2778 0.0148 0.4069; neighbours 1 P at 1.56 Å, 3 Cr at 2.15–2.44 Å
O ×4 at 0.0144 0.8940 0.0946; neighbours 1 P at 1.54 Å, 2 Cr at 2.03–2.05 Å
O ×4 at 0.0243 0.1527 0.2340; neighbours 1 P at 1.51 Å, 1 Cr at 2.04 Å
Volume 171.3 Å³ per formula unit, formation energy -3176 kJ/mol


Crystal structures

### Li14Cr9P16O56
Space group P1 (No. 1), 95 atoms in the conventional cell
Cell: a = 9.464 Å, b = 10.993 Å, c = 12.326 Å, α = 114.91 °, β = 95.11 °, γ = 107.11 °
Li: neighbours 3 to 5 O at 1.84–2.46 Å
Cr: neighbours 5 to 6 O at 2.00–2.55 Å
P: neighbours 4 O at 1.49–1.64 Å
O: neighbours 1 to 2 P at 1.49–1.64 Å, 0 to 3 Li at 1.84–2.46 Å, 0 to 2 Cr at 2.00–2.55 Å
Volume 1077.4 Å³ per formula unit, formation energy -22752 kJ/mol

### NiEu2BiO6
Space group Fm-3m (No. 225), 40 atoms in the conventional cell
Cell: a = 7.993 Å
Eu ×8 at 0.2500 0.2500 0.7500; neighbours 12 O at 2.83 Å
Ni ×4 at 0.0000 0.0000 0.0000; neighbours 6 O at 1.97 Å
Bi ×4 at 0.5000 0.0000 0.0000; neighbours 6 O at 2.03 Å
O ×24 at 0.2535 0.0000 0.5000; neighbours 1 Ni at 1.97 Å, 1 Bi at 2.03 Å, 4 Eu at 2.83 Å
Volume 127.7 Å³ per formula unit, formation energy -1878 kJ/mol
Same arrangement of atoms: Cs2NaAuCl6, Cs2InSbCl6, Sr2TiSnO6, ZnY2SnO6

### Rb2AuTiF6
Space group Fm-3m (No. 225), 40 atoms in the conventional cell
Cell: a = 9.210 Å
Rb ×8 at 0.7500 0.7500 0.2500; neighbours 12 F at 3.29 Å
Ti ×4 at 0.5000 0.5000 0.5000; neighbours 6 F at 1.86 Å
Au ×4 at 0.0000 0.0000 0.0000
F ×24 at 0.7019 0.0000 0.0000; neighbours 1 Ti at 1.86 Å, 4 Rb at 3.29 Å
Volume 195.3 Å³ per formula unit, formation energy -2552 kJ/mol


Polymorphs of LiCr2P2O8 (±8 kJ/mol)

A) P-1, 149.4 Å³ per formula unit, energy above the lowest 90.1 kJ/mol; a = 5.495 Å, b = 6.240 Å, c = 9.189 Å, α = 75.2 °, β = 81.7 °, γ = 80.6 °
   Li: 4 O at 2.08–2.31 Å
   Cr: 5 to 6 O at 1.92–2.37 Å
   P: 4 O at 1.51–1.59 Å
   O: 1 P at 1.51–1.59 Å, 1 to 2 Cr at 1.92–2.37 Å, 0 to 2 Li at 2.08–2.31 Å

B) P1, 144.6 Å³ per formula unit, energy above the lowest 56.1 kJ/mol; a = 6.283 Å, b = 8.926 Å, c = 8.932 Å, α = 60.6 °, β = 83.7 °, γ = 86.0 °
   Li: 4 to 5 O at 1.90–2.36 Å
   Cr: 4 to 6 O at 1.89–2.46 Å
   P: 4 O at 1.51–1.57 Å
   O: 1 P at 1.51–1.57 Å, 1 to 2 Cr at 1.89–2.46 Å, 0 to 1 Li at 1.90–2.36 Å

C) P-1, 164.1 Å³ per formula unit, energy above the lowest 133.7 kJ/mol; a = 5.915 Å, b = 6.225 Å, c = 9.424 Å, α = 89.2 °, β = 72.6 °, γ = 82.6 °
   Li: 4 O at 1.99–2.25 Å
   Cr: 5 O at 1.89–2.43 Å
   P: 4 O at 1.48–1.57 Å
   O: 1 P at 1.48–1.57 Å, 1 to 2 Cr at 1.89–2.43 Å, 0 to 1 Li at 1.99–2.25 Å

D) P2_1, 137.7 Å³ per formula unit, energy above the lowest 0.0 kJ/mol; a = 4.911 Å, b = 8.490 Å, c = 6.627 Å, β = 94.7 °
   Li: 6 O at 1.95–2.42 Å
   Cr: 5 to 6 O at 1.95–2.55 Å
   P: 4 O at 1.50–1.58 Å
   O: 1 P at 1.50–1.58 Å, 1 to 2 Cr at 1.95–2.55 Å, 0 to 1 Li at 1.95–2.42 Å


Polymorphs of Li2CrP5O15 (±4 kcal/mol)

A) P2_1/m, 288.9 Å³ per formula unit, energy above the lowest 0.0 kcal/mol; a = 5.040 Å, b = 13.114 Å, c = 8.898 Å, β = 100.7 °
   Li: 4 O at 2.08–2.21 Å
   Cr: 6 O at 1.96 Å
   P: 4 O at 1.47–1.61 Å
   O: 1 to 2 P at 1.47–1.61 Å, 0 to 2 Li at 2.08–2.21 Å, 0 to 1 Cr at 1.96 Å

B) Cc, 261.8 Å³ per formula unit, energy above the lowest 28.5 kcal/mol; a = 7.506 Å, b = 10.756 Å, c = 13.291 Å, β = 102.6 °
   Li: 3 O at 1.82–2.04 Å
   Cr: 6 O at 1.88–2.15 Å
   P: 4 O at 1.46–1.62 Å
   O: 1 to 2 P at 1.46–1.62 Å, 0 to 1 Cr at 1.88–2.15 Å, 0 to 2 Li at 1.82–2.04 Å

C) Pc, 336.2 Å³ per formula unit, energy above the lowest 0.5 kcal/mol; a = 5.103 Å, b = 11.231 Å, c = 12.540 Å, β = 110.7 °
   Li: 3 O at 1.84–1.92 Å
   Cr: 6 O at 1.96 Å
   P: 4 O at 1.47–1.60 Å
   O: 1 to 2 P at 1.47–1.60 Å, 0 to 2 Li at 1.84–1.92 Å, 0 to 1 Cr at 1.96 Å


Polymorphs of Li3Cr4P6O24 (±20 kJ/mol)

A) P1, 415.6 Å³ per formula unit, relative energy 16.1 kJ/mol
   Li: 6 O at 2.05–2.42 Å
   Cr: 6 O at 1.79–1.99 Å
   P: 4 O at 1.49–1.57 Å
   O: 1 P at 1.49–1.57 Å, 1 Cr at 1.79–1.99 Å, 0 to 2 Li at 2.05–2.42 Å
B) P1, 427.2 Å³ per formula unit, relative energy 212.5 kJ/mol
   Li: 3 to 5 O at 1.81–2.48 Å
   Cr: 6 O at 1.79–2.08 Å
   P: 4 O at 1.46–1.59 Å
   O: 1 P at 1.46–1.59 Å, 0 to 2 Cr at 1.79–2.08 Å, 0 to 2 Li at 1.81–2.48 Å
C) P1, 415.3 Å³ per formula unit, relative energy 1.3 kJ/mol
   Li: 5 O at 1.96–2.26 Å
   Cr: 6 O at 1.80–1.98 Å
   P: 4 O at 1.49–1.56 Å
   O: 1 P at 1.49–1.56 Å, 1 Cr at 1.80–1.98 Å, 0 to 1 Li at 1.96–2.26 Å
D) P1, 397.7 Å³ per formula unit, relative energy 132.6 kJ/mol
   Li: 5 to 6 O at 1.91–2.32 Å
   Cr: 6 O at 1.78–2.12 Å
   P: 4 O at 1.47–1.60 Å
   O: 1 P at 1.47–1.60 Å, 0 to 2 Cr at 1.78–2.12 Å, 0 to 2 Li at 1.91–2.32 Å
E) P1, 402.4 Å³ per formula unit, relative energy 0.0 kJ/mol
   Li: 4 to 5 O at 1.87–2.35 Å
   Cr: 6 O at 1.79–2.03 Å
   P: 4 O at 1.49–1.56 Å
   O: 1 P at 1.49–1.56 Å, 0 to 2 Li at 1.87–2.35 Å, 1 Cr at 1.79–2.03 Å
F) P1, 404.0 Å³ per formula unit, relative energy 138.9 kJ/mol
   Li: 4 to 5 O at 1.94–2.31 Å
   Cr: 6 O at 1.76–2.09 Å
   P: 4 O at 1.48–1.59 Å
   O: 1 P at 1.48–1.59 Å, 0 to 2 Cr at 1.76–2.09 Å, 0 to 2 Li at 1.94–2.31 Å
G) I2_12_12_1, 372.2 Å³ per formula unit, relative energy 144.5 kJ/mol
   Li: 8 O at 2.18–2.39 Å
   Cr: 6 O at 1.87–1.94 Å
   P: 4 O at 1.53–1.55 Å
   O: 1 P at 1.53–1.55 Å, 1 Cr at 1.87–1.94 Å, 0 to 2 Li at 2.18–2.39 Å


Polymorphs of LiCr2P5O16 (±7 meV/atom)

A) Pc, 298.5 Å³ per formula unit, energy above the lowest 0 meV/atom
   Li: 5 O at 2.10–2.45 Å
   Cr: 6 O at 1.91–2.03 Å
   P: 4 O at 1.48–1.62 Å
   O: 1 to 2 P at 1.48–1.62 Å, 0 to 1 Cr at 1.91–2.03 Å, 0 to 1 Li at 2.10–2.45 Å
B) Pc, 323.1 Å³ per formula unit, energy above the lowest 33 meV/atom
   Li: 3 O at 1.88–2.04 Å
   Cr: 6 O at 1.91–2.07 Å
   P: 4 O at 1.46–1.64 Å
   O: 1 to 2 P at 1.46–1.64 Å, 0 to 1 Li at 1.88–2.04 Å, 0 to 1 Cr at 1.91–2.07 Å